Relaxed crystal structures (calculated, from a machine-learned potential, ±0.03 eV per atom)

### KMn4P3O12
Space group Pnma (No. 62), 80 atoms in the conventional cell
Cell: a = 9.956 Å, b = 6.535 Å, c = 16.000 Å
K ×4 at 0.2602 0.7500 0.2852; neighbours 8 O at 2.66–3.30 Å
Mn ×8 at 0.2556 0.4993 0.0508; neighbours 6 O at 2.07–2.63 Å
Mn ×4 at 0.9248 0.7500 0.6260; neighbours 5 O at 2.04–2.17 Å
Mn ×4 at 0.5338 0.7500 0.6324; neighbours 5 O at 2.06–2.32 Å
P ×4 at 0.7028 0.7500 0.7776; neighbours 4 O at 1.53–1.56 Å
P ×4 at 0.5517 0.7500 0.0520; neighbours 4 O at 1.52–1.57 Å
P ×4 at 0.5241 0.2500 0.5600; neighbours 4 O at 1.51–1.58 Å
O ×4 at 0.5469 0.7500 0.7708; neighbours 1 P at 1.56 Å, 2 Mn at 2.05–2.22 Å
O ×8 at 0.2447 0.4408 0.1777; neighbours 1 P at 1.53 Å, 1 Mn at 2.07 Å, 1 K at 2.66 Å
O ×4 at 0.7423 0.7500 0.6846; neighbours 1 P at 1.54 Å, 2 Mn at 2.04–2.24 Å, 2 K at 3.30 Å
O ×8 at 0.3879 0.4425 0.9102; neighbours 1 P at 1.52 Å, 2 Mn at 2.12–2.63 Å, 1 K at 2.79 Å
O ×8 at 0.0517 0.4406 0.8895; neighbours 1 P at 1.51 Å, 1 Mn at 2.06 Å, 1 K at 2.80 Å
O ×4 at 0.5965 0.7500 0.9578; neighbours 1 P at 1.57 Å, 3 Mn at 2.17–2.20 Å
O ×4 at 0.8969 0.7500 0.4459; neighbours 1 P at 1.54 Å, 2 Mn at 2.16 Å
O ×4 at 0.6150 0.2500 0.4793; neighbours 1 P at 1.58 Å, 3 Mn at 2.20–2.32 Å
O ×4 at 0.8760 0.2500 0.9729; neighbours 1 P at 1.57 Å, 2 Mn at 2.13 Å
Volume 260.2 Å³ per formula unit, formation energy -50.37 eV per formula unit

### KMn4P3O12
Space group Pnnm (No. 58), 80 atoms in the conventional cell
Cell: a = 9.834 Å, b = 16.580 Å, c = 6.387 Å
K ×4 at 0.2958 0.0352 0.5000; neighbours 8 O at 2.76–3.24 Å
Mn ×8 at 0.7528 0.2025 0.2531; neighbours 6 O at 2.11–2.51 Å
Mn ×4 at 0.9812 0.3601 0.5000; neighbours 6 O at 2.02–2.39 Å
Mn ×4 at 0.5476 0.4047 0.5000; neighbours 5 O at 2.05–2.21 Å
P ×4 at 0.2152 0.4638 0.5000; neighbours 4 O at 1.51–1.55 Å
P ×4 at 0.9598 0.2824 0.0000; neighbours 4 O at 1.52–1.57 Å
P ×4 at 0.9513 0.8325 0.5000; neighbours 4 O at 1.51–1.58 Å
O ×4 at 0.3699 0.4758 0.5000; neighbours 1 P at 1.53 Å, 2 Mn at 2.11–2.14 Å
O ×8 at 0.0940 0.6780 0.8015; neighbours 1 P at 1.52 Å, 2 Mn at 2.16–2.51 Å, 1 K at 2.90 Å
O ×8 at 0.8312 0.5863 0.3080; neighbours 1 P at 1.55 Å, 2 Mn at 2.13–2.39 Å, 1 K at 2.84 Å
O ×8 at 0.4061 0.6233 0.1950; neighbours 1 P at 1.51 Å, 1 Mn at 2.05 Å, 1 K at 2.76 Å
O ×4 at 0.1508 0.5465 0.5000; neighbours 1 P at 1.51 Å, 1 Mn at 2.02 Å, 2 K at 3.24 Å
O ×4 at 0.6171 0.2461 0.0000; neighbours 1 P at 1.58 Å, 3 Mn at 2.21 Å
O ×4 at 0.3988 0.3051 0.5000; neighbours 1 P at 1.57 Å, 3 Mn at 2.17–2.21 Å
O ×4 at 0.1075 0.8184 0.5000; neighbours 1 P at 1.55 Å, 2 Mn at 2.12 Å
O ×4 at 0.3841 0.7750 0.5000; neighbours 1 P at 1.54 Å, 2 Mn at 2.11 Å
Volume 260.3 Å³ per formula unit, formation energy -50.38 eV per formula unit

### K2MnP2O7
Space group P2_1/c (No. 14), 48 atoms in the conventional cell
Cell: a = 9.515 Å, b = 5.501 Å, c = 13.739 Å, β = 117.54 °
K ×4 at 0.0078 0.2681 0.6370; neighbours 10 O at 2.70–3.34 Å
K ×4 at 0.5357 0.7248 0.1785; neighbours 11 O at 2.74–3.35 Å
Mn ×4 at 0.2683 0.2403 0.5200; neighbours 6 O at 2.14–2.25 Å
P ×4 at 0.8313 0.2595 0.8611; neighbours 4 O at 1.51–1.63 Å
P ×4 at 0.6727 0.2217 0.1200; neighbours 4 O at 1.51–1.64 Å
O ×4 at 0.7538 0.0443 0.8853; neighbours 1 P at 1.51 Å, 1 Mn at 2.19 Å, 4 K at 2.78–3.34 Å
O ×4 at 0.7488 0.4994 0.8535; neighbours 1 P at 1.51 Å, 1 Mn at 2.25 Å, 3 K at 2.70–2.82 Å
O ×4 at 0.2833 0.0331 0.8982; neighbours 1 P at 1.52 Å, 1 Mn at 2.14 Å, 2 K at 2.74–2.96 Å
O ×4 at 0.4785 0.7331 0.3695; neighbours 1 P at 1.51 Å, 1 Mn at 2.18 Å, 3 K at 2.77–2.92 Å
O ×4 at 0.0088 0.2299 0.4321; neighbours 1 P at 1.51 Å, 1 Mn at 2.19 Å, 3 K at 2.83–2.90 Å
O ×4 at 0.8157 0.2010 0.7401; neighbours 2 P at 1.63 Å, 3 K at 2.81–3.35 Å
O ×4 at 0.3122 0.9086 0.4546; neighbours 1 P at 1.51 Å, 1 Mn at 2.16 Å, 3 K at 2.87–3.30 Å
Volume 159.4 Å³ per formula unit, formation energy -30.94 eV per formula unit

### K2Sr3Mn2P6O21
Space group P2_1 (No. 4), 68 atoms in the conventional cell
Cell: a = 13.181 Å, b = 5.321 Å, c = 13.687 Å, β = 100.03 °
K ×2 at 0.4334 0.1227 0.1035; neighbours 9 O at 2.74–3.24 Å
K ×2 at 0.5583 0.1711 0.4153; neighbours 7 O at 2.68–3.10 Å
Sr ×2 at 0.7526 0.1729 0.1473; neighbours 10 O at 2.47–2.98 Å
Sr ×2 at 0.7787 0.6176 0.6640; neighbours 9 O at 2.44–2.90 Å
Sr ×2 at 0.9898 0.6498 0.2478; neighbours 10 O at 2.46–3.38 Å
Mn ×2 at 0.7695 0.6255 0.3804; neighbours 5 O at 2.04–2.16 Å
Mn ×2 at 0.2141 0.6617 0.1268; neighbours 5 O at 2.08–2.13 Å
P ×2 at 0.4090 0.1170 0.8122; neighbours 4 O at 1.51–1.62 Å
P ×2 at 0.9421 0.6654 0.8780; neighbours 4 O at 1.49–1.60 Å
P ×2 at 0.8082 0.6676 0.0201; neighbours 4 O at 1.50–1.63 Å
P ×2 at 0.1900 0.6163 0.4712; neighbours 4 O at 1.50–1.62 Å
P ×2 at 0.9224 0.1230 0.3692; neighbours 4 O at 1.50–1.60 Å
P ×2 at 0.4079 0.6120 0.2928; neighbours 4 O at 1.50–1.63 Å
O ×2 at 0.2445 0.8617 0.5040; neighbours 1 P at 1.52 Å, 1 Mn at 2.15 Å, 1 Sr at 2.64 Å, 1 K at 2.83 Å
O ×2 at 0.9456 0.1911 0.1244; neighbours 1 P at 1.49 Å, 3 Sr at 2.62–3.34 Å
O ×2 at 0.5257 0.2140 0.6159; neighbours 1 P at 1.50 Å, 3 K at 2.68–3.10 Å
O ×2 at 0.1214 0.3791 0.1772; neighbours 1 P at 1.53 Å, 1 Mn at 2.13 Å, 2 Sr at 2.57–2.72 Å
O ×2 at 0.6815 0.2860 0.7514; neighbours 1 P at 1.54 Å, 1 Mn at 2.08 Å, 1 Sr at 2.59 Å, 1 K at 3.24 Å
O ×2 at 0.1746 0.1694 0.8685; neighbours 1 P at 1.50 Å, 3 Sr at 2.46–2.87 Å
O ×2 at 0.8521 0.9165 0.3176; neighbours 1 P at 1.53 Å, 1 Mn at 2.16 Å, 2 Sr at 2.61–2.82 Å
O ×2 at 0.8960 0.4186 0.8338; neighbours 1 P at 1.53 Å, 1 Mn at 2.13 Å, 2 Sr at 2.48–2.77 Å
O ×2 at 0.1206 0.8779 0.6681; neighbours 1 P at 1.52 Å, 1 Mn at 2.15 Å, 2 Sr at 2.47–2.98 Å
O ×2 at 0.5282 0.0992 0.7988; neighbours 2 P at 1.62 Å, 2 K at 2.87–3.09 Å
O ×2 at 0.4062 0.9687 0.9055; neighbours 1 P at 1.51 Å, 1 Sr at 2.62 Å, 2 K at 2.79–2.82 Å
O ×2 at 0.3849 0.3934 0.8153; neighbours 1 P at 1.51 Å, 1 Sr at 2.47 Å, 1 K at 2.74 Å
O ×2 at 0.9678 0.5827 0.6420; neighbours 1 P at 1.50 Å, 3 Sr at 2.57–3.38 Å
O ×2 at 0.3449 0.9803 0.7234; neighbours 1 P at 1.54 Å, 1 Mn at 2.04 Å, 1 Sr at 2.87 Å, 1 K at 2.96 Å
O ×2 at 0.2503 0.4006 0.0225; neighbours 1 P at 1.52 Å, 1 Mn at 2.11 Å, 1 Sr at 2.73 Å, 1 K at 2.88 Å
O ×2 at 0.7582 0.4269 0.9772; neighbours 1 P at 1.51 Å, 1 Mn at 2.08 Å, 1 Sr at 2.70 Å, 1 K at 2.78 Å
O ×2 at 0.8423 0.1032 0.6392; neighbours 1 P at 1.50 Å, 3 Sr at 2.48–2.90 Å
O ×2 at 0.9160 0.1085 0.4848; neighbours 2 P at 1.60–1.62 Å
O ×2 at 0.0775 0.1788 0.0097; neighbours 2 P at 1.60–1.63 Å
O ×2 at 0.7468 0.8874 0.4894; neighbours 1 P at 1.52 Å, 1 Mn at 2.10 Å, 1 Sr at 2.76 Å, 1 K at 2.93 Å
O ×2 at 0.3726 0.3436 0.3018; neighbours 1 P at 1.51 Å, 1 Sr at 2.44 Å, 2 K at 2.81–3.19 Å
Volume 472.6 Å³ per formula unit, formation energy -96.74 eV per formula unit